Relaxed crystal structures (calculated, ±0.05 eV per atom)

### BaMg14Zn
Space group P-6m2 (No. 187), 16 atoms in the conventional cell
Cell: a = 6.564 Å, c = 10.478 Å
Ba ×1 at 0.6667 0.3333 0.5000; neighbours 12 Mg at 3.28–3.42 Å
Mg ×3 at 0.6561 0.8281 0.0000; neighbours 10 Mg at 3.08–3.39 Å, 2 Zn at 3.28 Å
Mg ×3 at 0.6832 0.8416 0.5000; neighbours 10 Mg at 3.12–3.44 Å, 2 Ba at 3.28 Å
Mg ×6 at 0.8335 0.1665 0.2289; neighbours 1 Zn at 3.06 Å, 10 Mg at 3.08–3.39 Å, 1 Ba at 3.42 Å
Mg ×2 at 0.3333 0.6667 0.2607; neighbours 12 Mg at 3.20–3.30 Å
Zn ×1 at 0.6667 0.3333 0.0000; neighbours 12 Mg at 3.06–3.28 Å
Volume 390.9 Å³ per formula unit, formation energy 1.24 eV per formula unit
Same arrangement of atoms: Mg14AlSb, Mg14CeMo, Mg14TiCo, Mg14MoBi

### Ba2La3Ti3NbO15
Space group P3c1 (No. 158), 48 atoms in the conventional cell
Cell: a = 5.599 Å, c = 23.011 Å
Ba ×2 at 0.3333 0.6667 0.0385; neighbours 12 O at 2.69–3.22 Å
Ba ×2 at 0.6667 0.3333 0.9667; neighbours 12 O at 2.69–3.32 Å
La ×2 at 0.6667 0.3333 0.1408; neighbours 12 O at 2.43–3.11 Å
La ×2 at 0.3333 0.6667 0.8525; neighbours 12 O at 2.50–3.12 Å
La ×2 at 0.0000 0.0000 0.2483; neighbours 12 O at 2.49–3.11 Å
Ti ×2 at 0.3333 0.6667 0.1979; neighbours 6 O at 1.88–2.05 Å
Ti ×2 at 0.6667 0.3333 0.7979; neighbours 6 O at 1.95 Å
Ti ×2 at 0.0000 0.0000 0.0955; neighbours 6 O at 1.81–2.18 Å
Nb ×2 at 0.0000 0.0000 0.9036; neighbours 6 O at 1.85–2.15 Å
O ×6 at 0.2154 0.8844 0.1587; neighbours 2 Ti at 1.88–2.18 Å, 3 La at 2.55–3.11 Å, 1 Ba at 3.22 Å
O ×6 at 0.7802 0.1086 0.8421; neighbours 1 Ti at 1.95 Å, 1 Nb at 2.15 Å, 3 La at 2.50–3.12 Å, 1 Ba at 3.32 Å
O ×6 at 0.6590 0.7957 0.9388; neighbours 1 Nb at 1.85 Å, 1 La at 2.54 Å, 3 Ba at 2.69–3.06 Å
O ×6 at 0.3351 0.1961 0.0616; neighbours 1 Ti at 1.81 Å, 1 La at 2.43 Å, 3 Ba at 2.69–3.01 Å
O ×6 at 0.5551 0.9992 0.2516; neighbours 2 Ti at 1.96–2.05 Å, 4 La at 2.49–3.11 Å
Volume 312.3 Å³ per formula unit, formation energy -84.48 eV per formula unit

### NdSbO3
Space group Pm-3m (No. 221), 5 atoms in the conventional cell
Cell: a = 4.179 Å
Nd ×1 at 0.5000 0.5000 0.5000; neighbours 12 O at 2.95 Å
Sb ×1 at 0.0000 0.0000 0.0000; neighbours 6 O at 2.09 Å
O ×3 at 0.5000 0.0000 0.0000; neighbours 2 Sb at 2.09 Å, 4 Nd at 2.95 Å
Volume 73.0 Å³ per formula unit, formation energy -9.72 eV per formula unit
Same arrangement of atoms: KYbO3, TlUO3, CsAgBr3, LaTiO3

### UCl5
Space group P2_1/c (No. 14), 24 atoms in the conventional cell
Cell: a = 7.932 Å, b = 10.553 Å, c = 11.339 Å, β = 132.84 °
U ×4 at 0.2772 0.3613 0.8314; neighbours 6 Cl at 2.45–2.70 Å
Cl ×4 at 0.6807 0.1157 0.6387; neighbours 2 U at 2.70 Å
Cl ×4 at 0.9062 0.3737 0.5522; neighbours 1 U at 2.46 Å
Cl ×4 at 0.6985 0.6293 0.6503; neighbours 1 U at 2.45 Å
Cl ×4 at 0.9130 0.8731 0.5660; neighbours 1 U at 2.46 Å
Cl ×4 at 0.5047 0.6279 0.2500; neighbours 1 U at 2.46 Å
Volume 174.0 Å³ per formula unit, formation energy -11.01 eV per formula unit

### Pr4C2Br5
Space group C2/m (No. 12), 22 atoms in the conventional cell
Cell: a = 19.034 Å, b = 3.873 Å, c = 8.143 Å, β = 106.09 °
Pr ×4 at 0.5004 0.5000 0.2036; neighbours 4 C at 2.64 Å, 4 Br at 3.05–3.12 Å
Pr ×4 at 0.3386 0.0000 0.8884; neighbours 1 C at 2.24 Å, 5 Br at 2.94–3.17 Å
C ×4 at 0.0387 0.5000 0.0261; neighbours 1 C at 1.41 Å, 5 Pr at 2.24–2.65 Å
Br ×4 at 0.3365 0.5000 0.6155; neighbours 3 Pr at 2.94–3.05 Å
Br ×2 at 0.5000 0.0000 0.5000; neighbours 4 Pr at 3.10 Å
Br ×4 at 0.3331 0.5000 0.1678; neighbours 4 Pr at 3.01–3.17 Å
Volume 288.4 Å³ per formula unit, formation energy -17.68 eV per formula unit

### ScN3I5
Space group P1 (No. 1), 36 atoms in the conventional cell
Cell: a = 7.296 Å, b = 8.619 Å, c = 17.259 Å, α = 100.69 °, β = 93.74 °, γ = 90.61 °
Sc ×1 at 0.9346 0.6259 0.3910; neighbours 2 N at 1.95–2.05 Å, 1 I at 2.87 Å
Sc ×1 at 0.5627 0.7994 0.9099; neighbours 2 N at 2.03–2.08 Å, 2 I at 2.79–2.88 Å
Sc ×1 at 0.9951 0.3651 0.6165; neighbours 2 N at 2.00–2.03 Å, 1 I at 2.99 Å
Sc ×1 at 0.5217 0.4069 0.1045; neighbours 2 N at 2.02–2.10 Å, 2 I at 2.75–2.92 Å
I ×1 at 0.6552 0.8330 0.1650; neighbours 2 N at 1.84–1.98 Å
I ×1 at 0.7608 0.7381 0.6260; neighbours 2 N at 1.85–1.89 Å
I ×1 at 0.3790 0.0650 0.7805; neighbours 2 N at 1.96–2.05 Å
I ×1 at 0.1117 0.2358 0.3249; neighbours 2 N at 1.85–1.90 Å
I ×1 at 0.0547 0.7386 0.2486; neighbours 1 N at 2.04 Å
I ×1 at 0.3574 0.6479 0.7670; neighbours 1 N at 2.11 Å, 1 Sc at 2.88 Å
I ×1 at 0.9388 0.1756 0.7445; neighbours 1 N at 2.11 Å
I ×1 at 0.6492 0.2510 0.2221; neighbours 1 Sc at 2.75 Å
I ×1 at 0.5552 0.6983 0.3650; neighbours 1 Sc at 2.87 Å, 1 I at 3.29 Å
I ×1 at 0.9317 0.7781 0.8762; neighbours 1 Sc at 2.79 Å, 2 I at 3.25–3.27 Å
I ×1 at 0.3937 0.2930 0.6334; neighbours 1 Sc at 2.99 Å, 1 I at 3.27 Å
I ×1 at 0.1312 0.3466 0.1179; neighbours 1 Sc at 2.92 Å, 2 I at 3.11–3.33 Å
I ×1 at 0.2313 0.5559 0.5345; neighbours 1 N at 2.08 Å, 1 I at 3.27 Å
I ×1 at 0.3016 0.0235 0.0520; neighbours 1 N at 2.13 Å, 1 I at 3.11 Å
I ×1 at 0.7368 0.0318 0.4664; neighbours 1 N at 2.09 Å, 2 I at 3.29–3.31 Å
I ×1 at 0.7537 0.4923 0.9476; neighbours 1 N at 2.11 Å, 1 I at 3.25 Å
I ×1 at 0.7008 0.4122 0.4600; neighbours 1 N at 2.08 Å, 1 I at 3.31 Å
I ×1 at 0.7648 0.1108 0.9644; neighbours 1 N at 2.08 Å, 1 I at 3.27 Å
I ×1 at 0.2081 0.9454 0.5390; neighbours 1 N at 2.08 Å
I ×1 at 0.2845 0.6212 0.0242; neighbours 1 N at 2.08 Å, 1 I at 3.33 Å
N ×1 at 0.0764 0.7293 0.4943; neighbours 1 Sc at 2.05 Å, 2 I at 2.08 Å
N ×1 at 0.4537 0.8147 0.0193; neighbours 1 Sc at 2.08 Å, 2 I at 2.08–2.13 Å
N ×1 at 0.8440 0.2557 0.5184; neighbours 1 Sc at 2.03 Å, 2 I at 2.08 Å
N ×1 at 0.6309 0.3203 0.0010; neighbours 1 Sc at 2.02 Å, 2 I at 2.08–2.11 Å
N ×1 at 0.8707 0.5634 0.6614; neighbours 1 I at 1.89 Å, 1 Sc at 2.00 Å
N ×1 at 0.8890 0.9149 0.2234; neighbours 2 I at 1.98–2.04 Å
N ×1 at 0.3463 0.1678 0.3453; neighbours 1 I at 1.85 Å
N ×1 at 0.1824 0.2066 0.8191; neighbours 2 I at 1.96–2.11 Å
N ×1 at 0.0898 0.4582 0.3409; neighbours 1 I at 1.90 Å, 1 Sc at 1.95 Å
N ×1 at 0.3680 0.8764 0.8373; neighbours 1 Sc at 2.03 Å, 2 I at 2.05–2.11 Å
N ×1 at 0.6673 0.8850 0.7047; neighbours 1 I at 1.85 Å
N ×1 at 0.6673 0.6166 0.1538; neighbours 1 I at 1.84 Å, 1 Sc at 2.10 Å
Volume 266.0 Å³ per formula unit, formation energy 4.76 eV per formula unit

### BaU2P2O19
Space group P2_1 (No. 4), 48 atoms in the conventional cell
Cell: a = 6.903 Å, b = 15.985 Å, c = 6.910 Å, β = 91.58 °
Ba ×2 at 0.3945 0.7958 0.1871; neighbours 11 O at 2.63–3.35 Å
U ×2 at 0.5489 0.5665 0.9323; neighbours 6 O at 1.82–2.26 Å
U ×2 at 0.0163 0.6705 0.4248; neighbours 6 O at 1.77–2.33 Å
P ×2 at 0.0542 0.6224 0.9280; neighbours 4 O at 1.53 Å
P ×2 at 0.5349 0.6186 0.4228; neighbours 4 O at 1.52–1.55 Å
O ×2 at 0.5336 0.6800 0.9504; neighbours 1 U at 1.82 Å, 1 Ba at 2.67 Å
O ×2 at 0.9960 0.5599 0.4234; neighbours 1 U at 1.77 Å
O ×2 at 0.5828 0.5737 0.6117; neighbours 1 P at 1.52 Å, 1 U at 2.24 Å
O ×2 at 0.5222 0.5558 0.2560; neighbours 1 P at 1.53 Å, 1 U at 2.26 Å
O ×2 at 0.2259 0.5628 0.9014; neighbours 1 P at 1.54 Å, 1 U at 2.23 Å
O ×2 at 0.6876 0.6865 0.3780; neighbours 1 P at 1.55 Å, 1 U at 2.30 Å, 1 Ba at 2.96 Å
O ×2 at 0.8714 0.5716 0.9675; neighbours 1 P at 1.53 Å, 1 U at 2.23 Å
O ×2 at 0.0232 0.6769 0.7475; neighbours 1 P at 1.53 Å, 1 U at 2.23 Å
O ×2 at 0.0979 0.6811 0.1014; neighbours 1 P at 1.55 Å, 1 U at 2.33 Å, 1 Ba at 2.80 Å
O ×2 at 0.3446 0.6677 0.4366; neighbours 1 P at 1.54 Å, 1 U at 2.27 Å, 1 Ba at 2.70 Å
O ×2 at 0.5611 0.4526 0.9175; neighbours 1 U at 1.83 Å, 1 Ba at 2.63 Å
O ×2 at 0.0520 0.7825 0.4104; neighbours 1 U at 1.81 Å, 1 Ba at 2.87 Å
O ×2 at 0.2567 0.8954 0.6882; neighbours 2 O at 1.25–1.28 Å
O ×2 at 0.7096 0.9049 0.4368; neighbours 1 O at 1.20 Å, 1 Ba at 3.25 Å
O ×2 at 0.8211 0.8414 0.0187; neighbours 1 O at 1.20 Å, 1 Ba at 3.28 Å
O ×2 at 0.2678 0.9154 0.5135; neighbours 1 O at 1.25 Å, 1 Ba at 3.10 Å
O ×2 at 0.0261 0.3777 0.9756; neighbours 1 O at 1.20 Å, 1 Ba at 3.35 Å
O ×2 at 0.3497 0.8300 0.7419; neighbours 1 O at 1.28 Å, 1 Ba at 3.13 Å
O ×2 at 0.2451 0.3994 0.3940; neighbours 1 O at 1.20 Å
Volume 381.1 Å³ per formula unit, formation energy -51.14 eV per formula unit

### ScTiZn2
Space group Fm-3m (No. 225), 16 atoms in the conventional cell
Cell: a = 6.482 Å
Sc ×4 at 0.5000 0.0000 0.5000; neighbours 8 Zn at 2.81 Å, 6 Ti at 3.24 Å
Ti ×4 at 0.0000 0.5000 0.0000; neighbours 8 Zn at 2.81 Å, 6 Sc at 3.24 Å
Zn ×8 at 0.2500 0.2500 0.2500; neighbours 4 Ti at 2.81 Å, 4 Sc at 2.81 Å
Volume 68.1 Å³ per formula unit, formation energy -0.96 eV per formula unit
Same arrangement of atoms: NaSmTl2, Li2CaSi, DyYIn2, Mg2PmNd